## Relaxed crystal structure (computed, ±1.2 kcal/mol per atom)

### Mg2BiN3
Space group Cmc2_1 (No. 36), 24 atoms in the conventional cell
Cell: a = 10.414 Å, b = 5.971 Å, c = 5.500 Å
Mg ×8 at 0.1716 0.6629 0.9920; neighbours 4 N at 2.07–2.15 Å
Bi ×4 at 0.0000 0.1813 0.9839; neighbours 4 N at 2.06–2.17 Å
N ×8 at 0.1674 0.6666 0.3711; neighbours 1 Bi at 2.06 Å, 3 Mg at 2.07 Å
N ×4 at 0.0000 0.1668 0.3779; neighbours 2 Mg at 2.15 Å, 2 Bi at 2.16 Å
Volume 85.5 Å³ per formula unit, formation energy -15 kcal/mol

## Relaxed crystal structures (±0.05 eV/atom)

### Mg3Bi3N5
Space group P-1 (No. 2), 22 atoms in the conventional cell
Cell: a = 6.123 Å, b = 7.759 Å, c = 8.603 Å, α = 98.25 °, β = 103.62 °, γ = 94.42 °
Mg ×2 at 0.8934 0.3108 0.9478; neighbours 4 N at 2.08–2.11 Å
Mg ×2 at 0.7252 0.0213 0.5846; neighbours 4 N at 2.05–2.20 Å
Mg ×2 at 0.1238 0.8904 0.7409; neighbours 4 N at 2.07–2.19 Å
Bi ×2 at 0.7718 0.5095 0.6086; neighbours 2 N at 2.01–2.17 Å
Bi ×2 at 0.6296 0.9005 0.8807; neighbours 3 N at 2.18–2.29 Å
Bi ×2 at 0.7237 0.7414 0.2820; neighbours 3 N at 2.14–2.27 Å
N ×2 at 0.9914 0.1307 0.7766; neighbours 3 Mg at 2.05–2.11 Å, 1 Bi at 2.14 Å
N ×2 at 0.8563 0.7655 0.5511; neighbours 2 Mg at 2.08–2.20 Å, 2 Bi at 2.17–2.24 Å
N ×2 at 0.8682 0.5455 0.8518; neighbours 1 Bi at 2.01 Å, 2 Mg at 2.09–2.11 Å
N ×2 at 0.4140 0.9996 0.6631; neighbours 3 Mg at 2.08–2.19 Å, 2 Bi at 2.27–2.29 Å
N ×2 at 0.3196 0.8460 0.9603; neighbours 2 Mg at 2.07 Å, 2 Bi at 2.18 Å
Volume 195.2 Å³ per formula unit, formation energy 0.087 eV/atom

### Mg3Bi2N4
Space group C2/c (No. 15), 36 atoms in the conventional cell
Cell: a = 9.707 Å, b = 10.361 Å, c = 5.372 Å, β = 101.70 °
Mg ×8 at 0.1094 0.9186 0.6416; neighbours 4 N at 2.06–2.20 Å
Mg ×4 at 0.5000 0.2233 0.2500; neighbours 4 N at 2.17–2.28 Å
Bi ×8 at 0.3206 0.8854 0.1972; neighbours 3 N at 2.18–2.28 Å
N ×8 at 0.5951 0.3793 0.0384; neighbours 4 Mg at 2.06–2.28 Å, 1 Bi at 2.18 Å
N ×8 at 0.3193 0.8991 0.6141; neighbours 2 Mg at 2.08–2.17 Å, 2 Bi at 2.25–2.28 Å
Volume 132.2 Å³ per formula unit, formation energy -0.052 eV/atom

### NaMg14Bi
Space group Amm2 (No. 38), 32 atoms in the conventional cell
Cell: a = 10.468 Å, b = 6.381 Å, c = 11.222 Å
Na ×2 at 0.5000 0.5000 0.6655; neighbours 2 Bi at 3.19 Å, 10 Mg at 3.21–3.28 Å
Mg ×2 at 0.0000 0.5000 0.6681; neighbours 12 Mg at 3.15–3.23 Å
Mg ×2 at 0.0000 0.0000 0.6694; neighbours 12 Mg at 3.16–3.25 Å
Mg ×4 at 0.5000 0.7544 0.4146; neighbours 8 Mg at 3.14–3.28 Å, 2 Bi at 3.20–3.26 Å, 2 Na at 3.21–3.25 Å
Mg ×4 at 0.0000 0.7493 0.4176; neighbours 12 Mg at 3.14–3.25 Å
Mg ×8 at 0.2430 0.7494 0.5818; neighbours 10 Mg at 3.14–3.28 Å, 1 Bi at 3.26 Å, 1 Na at 3.26 Å
Mg ×4 at 0.2449 0.0000 0.3350; neighbours 11 Mg at 3.16–3.26 Å, 1 Na at 3.28 Å
Mg ×4 at 0.2501 0.5000 0.3365; neighbours 11 Mg at 3.18–3.28 Å, 1 Bi at 3.26 Å
Bi ×2 at 0.5000 0.0000 0.6631; neighbours 2 Na at 3.19 Å, 10 Mg at 3.20–3.26 Å
Volume 374.8 Å³ per formula unit, formation energy -0.016 eV/atom

### NaMg14Bi
Space group P-6m2 (No. 187), 16 atoms in the conventional cell
Cell: a = 6.446 Å, c = 10.470 Å
Na ×1 at 0.0000 0.0000 0.0000; neighbours 12 Mg at 3.22–3.25 Å
Mg ×3 at 0.0025 0.5013 0.0000; neighbours 10 Mg at 3.20–3.25 Å, 2 Na at 3.22 Å
Mg ×3 at 0.9952 0.4976 0.5000; neighbours 10 Mg at 3.18–3.27 Å, 2 Bi at 3.22 Å
Mg ×6 at 0.1703 0.8297 0.2512; neighbours 10 Mg at 3.15–3.29 Å, 1 Bi at 3.23 Å, 1 Na at 3.25 Å
Mg ×2 at 0.6667 0.3333 0.2481; neighbours 12 Mg at 3.20–3.22 Å
Bi ×1 at 0.0000 0.0000 0.5000; neighbours 12 Mg at 3.22 Å
Volume 376.8 Å³ per formula unit, formation energy 0.003 eV/atom

### Na4MgBi2O6
Space group P1 (No. 1), 13 atoms in the conventional cell
Cell: a = 6.012 Å, b = 6.096 Å, c = 6.383 Å, α = 83.16 °, β = 76.80 °, γ = 62.84 °
Na ×1 at 0.2568 0.5455 0.5722; neighbours 5 O at 2.25–2.62 Å
Na ×1 at 0.7930 0.4689 0.4484; neighbours 5 O at 2.29–2.75 Å
Na ×1 at 0.3124 0.0563 0.5452; neighbours 4 O at 2.19–2.28 Å
Na ×1 at 0.0519 0.9827 0.9291; neighbours 5 O at 2.34–2.63 Å
Mg ×1 at 0.8819 0.9750 0.3814; neighbours 4 O at 1.95–1.99 Å
Bi ×1 at 0.7155 0.6792 0.8938; neighbours 3 O at 2.04–2.08 Å
Bi ×1 at 0.3157 0.3222 0.0994; neighbours 3 O at 2.07–2.11 Å
O ×1 at 0.1152 0.1285 0.2613; neighbours 1 Mg at 1.99 Å, 1 Bi at 2.09 Å, 3 Na at 2.28–2.56 Å
O ×1 at 0.0133 0.3599 0.7680; neighbours 1 Bi at 2.04 Å, 4 Na at 2.26–2.54 Å
O ×1 at 0.4643 0.6998 0.7137; neighbours 1 Bi at 2.05 Å, 4 Na at 2.19–2.47 Å
O ×1 at 0.0435 0.6562 0.2349; neighbours 1 Mg at 1.97 Å, 1 Bi at 2.07 Å, 3 Na at 2.39–2.63 Å
O ×1 at 0.5490 0.2314 0.3289; neighbours 1 Mg at 1.97 Å, 1 Bi at 2.11 Å, 3 Na at 2.28–2.75 Å
O ×1 at 0.8624 0.8944 0.6885; neighbours 1 Mg at 1.95 Å, 1 Bi at 2.08 Å, 2 Na at 2.35–2.38 Å
Volume 202.6 Å³ per formula unit, formation energy -1.684 eV/atom

### Na4MgBi2O6
Space group P1 (No. 1), 13 atoms in the conventional cell
Cell: a = 6.222 Å, b = 6.328 Å, c = 6.475 Å, α = 78.45 °, β = 64.24 °, γ = 66.93 °
Na ×1 at 0.4010 0.4512 0.1747; neighbours 4 O at 2.35–2.68 Å
Na ×1 at 0.6768 0.6110 0.6377; neighbours 4 O at 2.33–2.48 Å
Na ×1 at 0.3131 0.9451 0.2768; neighbours 5 O at 2.36–2.84 Å
Na ×1 at 0.6920 0.1249 0.7503; neighbours 4 O at 2.25–2.84 Å
Mg ×1 at 0.2119 0.0718 0.7995; neighbours 4 O at 1.94–2.05 Å
Bi ×1 at 0.0371 0.5517 0.8935; neighbours 5 O at 2.09–2.90 Å
Bi ×1 at 0.8157 0.9734 0.2566; neighbours 4 O at 2.04–2.65 Å
O ×1 at 0.2753 0.2467 0.9896; neighbours 1 Mg at 2.05 Å, 1 Bi at 2.09 Å, 3 Na at 2.27–2.44 Å
O ×1 at 0.2667 0.7617 0.9387; neighbours 1 Mg at 1.95 Å, 3 Na at 2.35–2.84 Å, 2 Bi at 2.43–2.65 Å
O ×1 at 0.4353 0.1127 0.4851; neighbours 1 Mg at 1.94 Å, 1 Bi at 2.10 Å, 3 Na at 2.37–2.84 Å
O ×1 at 0.8713 0.3152 0.8473; neighbours 1 Mg at 2.01 Å, 3 Na at 2.25–2.68 Å, 1 Bi at 2.25 Å
O ×1 at 0.9561 0.8339 0.5039; neighbours 2 Bi at 2.04–2.90 Å, 3 Na at 2.27–2.43 Å
O ×1 at 0.7439 0.6745 0.2274; neighbours 2 Bi at 2.17 Å, 2 Na at 2.47 Å
Volume 211.1 Å³ per formula unit, formation energy -1.584 eV/atom